Crystal structure (computed, ±1.2 kcal/mol per atom)

Lu2Au
Space group Pnma (No. 62), 12 atoms in the conventional cell
Cell: a = 6.867 Å, b = 4.792 Å, c = 8.671 Å
Lu ×4 at 0.3484 0.7500 0.9229
Lu ×4 at 0.9833 0.7500 0.1803
Au ×4 at 0.7577 0.7500 0.8988
Volume 71.3 Å³ per formula unit, formation energy -46 kcal/mol